# Mixtures of solids and their lowest-energy products at 0 K (calculated, machine-learned potential)

CCl4 + LuCl3: no products of lower energy found
CdTe + Mg = Cd + MgTe   -105 ± 11 kJ/mol
SnF2 + 2 Li = Sn + 2 LiF   -557 ± 10 kJ/mol
InBr3 + 3 Rb = In + 3 RbBr   -785 ± 13 kJ/mol
KBr + MgBr2: no products of lower energy found
CaCl2 + Al: no products of lower energy found
BBr3 + Lu = B + LuBr3   -535 ± 10 kJ/mol
SnI2 + Fe: no products of lower energy found
2 HgTe + Zr = 2 Hg + ZrTe2   -219 ± 18 kJ/mol
Dy2S3 + Sb2S3: no products of lower energy found